Crystal structure (computed, ±4 kJ/mol per atom)

BaThO3
Space group Pm-3m (No. 221), 5 atoms in the conventional cell
Cell: a = 4.551 Å
Ba ×1 at 0.0000 0.0000 0.0000; neighbours 12 O at 3.22 Å
Th ×1 at 0.5000 0.5000 0.5000; neighbours 6 O at 2.28 Å
O ×3 at 0.0000 0.5000 0.5000; neighbours 2 Th at 2.28 Å, 4 Ba at 3.22 Å
Volume 94.2 Å³ per formula unit, formation energy -1733 kJ/mol
Same arrangement of atoms: BaYbO3, YbWO3, RbPdBr3, BeNdO3